Isostructural SmQ2Si2, Q = Fe, Co, Ni and Cu, I4/mmm (No. 139) (calculated, ±0.05 eV per atom)

compound: SmFe2Si2, SmCo2Si2, SmNi2Si2, SmCu2Si2
a (Å): 3.980, 3.904, 3.985, 4.012
c (Å): 9.698, 9.842, 9.585, 9.901
Q–Si distance (Å): 2.29, 2.29, 2.31, 2.39
formation energy from the elements (eV per formula unit): -3.06, -3.96, -4.20, -3.10


Isostructural SmX2Si2, X = Fe, Ru and Os, I4/mmm (No. 139)

- SmFe2Si2: a 3.980 Å, c 9.698 Å, energy of formation −3.06 eV per formula unit
- SmRu2Si2: a 4.176 Å, c 9.560 Å, energy of formation −4.45 eV per formula unit
- SmOs2Si2: a 4.160 Å, c 9.705 Å, energy of formation −3.48 eV per formula unit


Isostructural SmT4Al8, T = Cr, Mn, Fe and Cu, I4/mmm (No. 139)

compound  a (Å)  c (Å)  volume per formula unit (Å³)  shortest distance from T (Å)  energy of formation (eV per formula unit)
SmCr4Al8  8.965  5.075  204.0                         2.54                          -2.87
SmMn4Al8  8.859  5.195  203.9                         2.58                          -4.44
SmFe4Al8  8.741  5.024  191.9                         2.51                          -5.02
SmCu4Al8  8.784  5.133  198.0                         2.56                          -4.29


Isostructural SmEu2QO6, Q = V, Nb and Ta, Fm-3m (No. 225) (±0.03 eV per atom)

| compound | a (Å) | formation energy (eV per formula unit) |
| --- | --- | --- |
| SmEu2VO6 | 8.170 | -30.61 |
| SmEu2NbO6 | 8.398 | -32.51 |
| SmEu2TaO6 | 8.406 | -33.42 |